Relaxed crystal structure (calculated, machine-learned potential, ±0.7 kcal/mol per atom)

### Na14Y4Hf4Si9S3O48
Space group P1 (No. 1), 246 atoms in the conventional cell
Cell: a = 9.137 Å, b = 15.856 Å, c = 21.963 Å, α = 89.63 °, β = 89.68 °, γ = 89.94 °
Na: neighbours 5 to 8 O at 2.25–3.04 Å
Y: neighbours 6 to 8 O at 2.08–3.19 Å
Hf: neighbours 6 O at 1.93–2.45 Å
Si: neighbours 4 O at 1.59–1.68 Å
S: neighbours 4 O at 1.45–1.50 Å
O: neighbours 0 to 1 Si at 1.59–1.68 Å, 0 to 2 Y at 2.08–3.19 Å, 0 to 4 Na at 2.25–3.04 Å, 0 to 1 S at 1.45–1.50 Å, 0 to 1 Hf at 1.93–2.45 Å
Volume 1060.6 Å³ per formula unit, formation energy -5528 kcal/mol